## Li2Te2O5 polymorphs (computed, ±1.4 kcal/mol)

1) Pccn, 126.0 Å³ per formula unit, relative energy 0.0 kcal/mol; a = 8.177 Å, b = 24.015 Å, c = 5.134 Å
   Li: 4 O at 1.93–2.11 Å
   Te: 4 O at 1.84–2.39 Å
   O: 1 to 2 Te at 1.84–2.39 Å, 0 to 3 Li at 1.93–2.11 Å

2) P2_1/c, 122.6 Å³ per formula unit, relative energy 0.0 kcal/mol; a = 10.287 Å, b = 4.694 Å, c = 12.095 Å, β = 122.9 °
   Li: 4 O at 1.94–2.03 Å
   Te: 4 O at 1.85–2.31 Å
   O: 1 to 2 Te at 1.85–2.31 Å, 0 to 3 Li at 1.94–2.03 Å